# Relaxed crystal structures (calculated, machine-learned potential, ±0.03 eV per atom)

CaCu2O4
Space group P1 (No. 1), 14 atoms in the conventional cell
Cell: a = 5.820 Å, b = 5.889 Å, c = 6.111 Å, α = 110.72 °, β = 98.95 °, γ = 112.96 °
Ca ×1 at 0.9386 0.9474 0.9199; neighbours 6 O at 2.17–2.56 Å
Ca ×1 at 0.3113 0.6565 0.1071; neighbours 8 O at 2.29–2.86 Å
Cu ×1 at 0.8006 0.5748 0.3769; neighbours 5 O at 1.94–2.36 Å
Cu ×1 at 0.3582 0.2422 0.5992; neighbours 4 O at 1.78–1.85 Å
Cu ×1 at 0.8583 0.2336 0.5884; neighbours 4 O at 1.89–2.01 Å
Cu ×1 at 0.3552 0.7370 0.6158; neighbours 5 O at 1.84–2.24 Å
O ×1 at 0.5692 0.2453 0.4020; neighbours 3 Cu at 1.85–1.96 Å, 1 Ca at 2.86 Å
O ×1 at 0.1805 0.8616 0.4344; neighbours 3 Cu at 1.84–2.07 Å, 1 Ca at 2.35 Å
O ×1 at 0.6453 0.8297 0.4951; neighbours 3 Cu at 1.91–2.02 Å, 2 Ca at 2.40–2.56 Å
O ×1 at 0.8777 0.3406 0.1185; neighbours 1 O at 1.51 Å, 1 Cu at 1.94 Å, 2 Ca at 2.40–2.51 Å
O ×1 at 0.1041 0.3337 0.2705; neighbours 1 O at 1.51 Å, 2 Ca at 2.21–2.45 Å, 1 Cu at 2.24 Å
O ×1 at 0.0833 0.6484 0.7456; neighbours 3 Cu at 1.86–2.36 Å, 2 Ca at 2.25–2.37 Å
O ×1 at 0.5239 0.6209 0.7978; neighbours 2 Cu at 1.84 Å, 2 Ca at 2.21–2.41 Å
O ×1 at 0.1438 0.2282 0.7787; neighbours 2 Cu at 1.78–1.89 Å, 2 Ca at 2.17–2.29 Å
Volume 84.8 Å³ per formula unit, formation energy -8.99 eV per formula unit

CaCu2O4
Space group C2/m (No. 12), 28 atoms in the conventional cell
Cell: a = 13.746 Å, b = 2.897 Å, c = 8.842 Å, β = 117.98 °
Ca ×4 at 0.1119 0.5000 0.6685; neighbours 8 O at 2.23–2.84 Å
Cu ×4 at 0.3972 0.0000 0.6872; neighbours 5 O at 1.87–2.21 Å
Cu ×4 at 0.3376 0.5000 0.9762; neighbours 6 O at 1.91–2.00 Å
O ×4 at 0.6621 0.5000 0.2494; neighbours 3 Cu at 1.87–2.00 Å, 1 Ca at 2.84 Å
O ×4 at 0.5680 0.0000 0.8984; neighbours 3 Cu at 1.91–2.21 Å, 1 Ca at 2.38 Å
O ×4 at 0.4376 0.5000 0.5790; neighbours 2 Cu at 1.95 Å, 4 Ca at 2.44–2.59 Å
O ×4 at 0.2262 0.0000 0.8619; neighbours 3 Cu at 2.00 Å, 2 Ca at 2.23 Å
Volume 77.7 Å³ per formula unit, formation energy -8.20 eV per formula unit

Ca2CuO3
Space group Immm (No. 71), 12 atoms in the conventional cell
Cell: a = 3.279 Å, b = 3.365 Å, c = 19.066 Å
Ca ×4 at 0.5000 0.0000 0.1870; neighbours 5 O at 2.34 Å
Cu ×2 at 0.0000 0.5000 0.5000; neighbours 2 O at 1.68 Å
O ×2 at 0.0000 0.0000 0.5000; neighbours 2 Cu at 1.68 Å
O ×4 at 0.5000 0.0000 0.3098; neighbours 5 Ca at 2.34 Å
Volume 105.2 Å³ per formula unit, formation energy -12.09 eV per formula unit

CaCu2O4
Space group P1 (No. 1), 42 atoms in the conventional cell
Cell: a = 5.951 Å, b = 6.136 Å, c = 15.083 Å, α = 84.42 °, β = 89.20 °, γ = 65.32 °
Ca ×1 at 0.3979 0.2805 0.9579; neighbours 7 O at 2.31–2.71 Å
Ca ×1 at 0.5512 0.6406 0.6258; neighbours 6 O at 2.28–2.63 Å
Ca ×1 at 0.8853 0.9800 0.6660; neighbours 8 O at 2.31–2.71 Å
Ca ×1 at 0.0451 0.0432 0.2000; neighbours 7 O at 2.22–2.40 Å
Ca ×1 at 0.7156 0.6842 0.0066; neighbours 6 O at 2.22–2.56 Å
Ca ×1 at 0.5836 0.7814 0.3920; neighbours 8 O at 2.21–3.14 Å
Cu ×1 at 0.3977 0.7632 0.8217; neighbours 5 O at 1.91–2.25 Å
Cu ×1 at 0.8996 0.2447 0.8367; neighbours 4 O at 1.81–1.90 Å
Cu ×1 at 0.5733 0.2142 0.5031; neighbours 5 O at 1.90–2.17 Å
Cu ×1 at 0.9135 0.7335 0.8363; neighbours 4 O at 1.82–1.87 Å
Cu ×1 at 0.0690 0.7119 0.4900; neighbours 4 O at 1.81–1.90 Å
Cu ×1 at 0.2808 0.4150 0.3451; neighbours 5 O at 1.80–2.27 Å
Cu ×1 at 0.2582 0.3388 0.7356; neighbours 4 O at 1.79–1.95 Å
Cu ×1 at 0.0488 0.5523 0.1810; neighbours 4 O at 1.83–1.88 Å
Cu ×1 at 0.0733 0.2180 0.4949; neighbours 4 O at 1.78–1.85 Å
Cu ×1 at 0.5293 0.0524 0.1734; neighbours 4 O at 1.85–1.94 Å
Cu ×1 at 0.5488 0.5438 0.1833; neighbours 5 O at 1.83–2.47 Å
Cu ×1 at 0.1694 0.8606 0.0148; neighbours 4 O at 1.82–1.89 Å
O ×1 at 0.0919 0.4073 0.8422; neighbours 3 Cu at 1.81–1.87 Å, 1 Ca at 2.37 Å
O ×1 at 0.7317 0.7280 0.7416; neighbours 2 Cu at 1.82–2.25 Å, 2 Ca at 2.28–2.31 Å
O ×1 at 0.3545 0.9235 0.9272; neighbours 2 Cu at 1.82–1.91 Å, 2 Ca at 2.30–2.40 Å
O ×1 at 0.6482 0.4604 0.8997; neighbours 2 Cu at 1.86–2.09 Å, 2 Ca at 2.31–2.36 Å
O ×1 at 0.1922 0.8990 0.5421; neighbours 2 Cu at 1.83–1.85 Å, 3 Ca at 2.35–3.14 Å
O ×1 at 0.1494 0.0791 0.7574; neighbours 3 Cu at 1.90–2.04 Å, 1 Ca at 2.40 Å
O ×1 at 0.8404 0.9730 0.3282; neighbours 1 O at 1.38 Å, 2 Ca at 2.37–2.43 Å
O ×1 at 0.2738 0.6308 0.7302; neighbours 2 Cu at 1.83–1.96 Å, 2 Ca at 2.28–2.53 Å
O ×1 at 0.0733 0.6827 0.9472; neighbours 2 Cu at 1.82–1.87 Å, 2 Ca at 2.30–2.41 Å
O ×1 at 0.8017 0.3024 0.5592; neighbours 2 Cu at 1.78–1.90 Å, 2 Ca at 2.31 Å
O ×1 at 0.7589 0.8646 0.5339; neighbours 2 Cu at 1.83–1.97 Å, 3 Ca at 2.41–2.58 Å
O ×1 at 0.7282 0.0599 0.8345; neighbours 2 Cu at 1.82–1.84 Å, 2 Ca at 2.71 Å
O ×1 at 0.6681 0.1487 0.2704; neighbours 1 O at 1.38 Å, 2 Cu at 1.94–2.47 Å, 2 Ca at 2.33–2.97 Å
O ×1 at 0.3756 0.5488 0.4349; neighbours 3 Cu at 1.86–2.06 Å, 1 Ca at 2.29 Å
O ×1 at 0.3498 0.1531 0.4282; neighbours 3 Cu at 1.83–1.93 Å, 1 Ca at 2.24 Å
O ×1 at 0.4638 0.3550 0.1128; neighbours 2 Cu at 1.86 Å, 1 Ca at 2.49 Å
O ×1 at 0.4333 0.2719 0.6363; neighbours 2 Cu at 1.79–2.17 Å, 2 Ca at 2.55–2.63 Å
O ×1 at 0.2593 0.6362 0.2464; neighbours 3 Cu at 1.85–1.88 Å, 1 Ca at 2.32 Å
O ×1 at 0.1502 0.2955 0.2661; neighbours 2 Cu at 1.80–1.83 Å, 1 Ca at 2.22 Å
O ×1 at 0.9580 0.5193 0.4383; neighbours 3 Cu at 1.81–2.27 Å, 1 Ca at 2.21 Å
O ×1 at 0.9453 0.8321 0.1004; neighbours 2 Cu at 1.88 Å, 2 Ca at 2.31–2.46 Å
O ×1 at 0.8488 0.4347 0.1306; neighbours 2 Cu at 1.83 Å, 2 Ca at 2.22–2.33 Å
O ×1 at 0.6191 0.7585 0.2405; neighbours 2 Cu at 1.83–1.85 Å, 1 Ca at 2.30 Å
O ×1 at 0.3441 0.9770 0.0856; neighbours 2 Cu at 1.88–1.94 Å, 3 Ca at 2.40–2.66 Å
Volume 83.0 Å³ per formula unit, formation energy -9.22 eV per formula unit

Ca2Cu2O5
Space group Pbam (No. 55), 18 atoms in the conventional cell
Cell: a = 5.532 Å, b = 9.960 Å, c = 3.637 Å
Ca ×4 at 0.1593 0.3544 0.0000; neighbours 9 O at 2.40–2.66 Å
Cu ×4 at 0.2041 0.1020 0.5000; neighbours 5 O at 1.80–2.32 Å
O ×2 at 0.5000 0.0000 0.5000; neighbours 2 Cu at 1.93 Å, 4 Ca at 2.49 Å
O ×4 at 0.0647 0.7964 0.5000; neighbours 2 Cu at 1.80–2.32 Å, 4 Ca at 2.44–2.66 Å
O ×4 at 0.2650 0.5975 0.0000; neighbours 2 Cu at 1.83 Å, 3 Ca at 2.40–2.59 Å
Volume 100.2 Å³ per formula unit, formation energy -15.78 eV per formula unit

CaCu2O4
Space group Pmmn (No. 59), 28 atoms in the conventional cell, origin choice 2
Cell: a = 5.797 Å, b = 10.918 Å, c = 5.041 Å
Ca ×2 at 0.7500 0.2500 0.3542; neighbours 6 O at 2.27–2.38 Å
Ca ×2 at 0.7500 0.7500 0.0349; neighbours 6 O at 2.28–2.39 Å
Cu ×4 at 0.2500 0.9910 0.0047; neighbours 6 O at 1.94–2.04 Å
Cu ×4 at 0.0000 0.0000 0.5000; neighbours 6 O at 1.96–2.02 Å
O ×4 at 0.2500 0.9020 0.3382; neighbours 3 Cu at 1.94–1.98 Å, 1 Ca at 2.27 Å
O ×4 at 0.2500 0.0901 0.6745; neighbours 3 Cu at 1.96–1.99 Å, 1 Ca at 2.28 Å
O ×8 at 0.0033 0.1015 0.1655; neighbours 3 Cu at 1.98–2.04 Å, 2 Ca at 2.38 Å
Volume 79.8 Å³ per formula unit, formation energy -8.97 eV per formula unit

Ca3Cu2O6
Space group Cm (No. 8), 22 atoms in the conventional cell
Cell: a = 12.423 Å, b = 3.635 Å, c = 6.685 Å, β = 104.65 °
Ca ×2 at 0.6613 0.5000 0.8203; neighbours 7 O at 2.27–2.60 Å
Ca ×2 at 0.6576 0.5000 0.3421; neighbours 7 O at 2.19–2.58 Å
Ca ×2 at 0.8506 0.0000 0.1719; neighbours 7 O at 2.34–2.45 Å
Cu ×2 at 0.9969 0.5000 0.9880; neighbours 4 O at 1.80–1.90 Å
Cu ×2 at 0.9846 0.5000 0.5063; neighbours 4 O at 1.80–1.87 Å
O ×2 at 0.5139 0.5000 0.0294; neighbours 2 Cu at 1.84 Å, 3 Ca at 2.38–2.57 Å
O ×2 at 0.5025 0.5000 0.4815; neighbours 2 Cu at 1.84 Å, 3 Ca at 2.34–2.60 Å
O ×2 at 0.6399 0.0000 0.5839; neighbours 1 Cu at 1.87 Å, 4 Ca at 2.38–2.48 Å
O ×2 at 0.6551 0.0000 0.0677; neighbours 1 Cu at 1.90 Å, 5 Ca at 2.35–2.58 Å
O ×2 at 0.8484 0.5000 0.9490; neighbours 1 Cu at 1.80 Å, 3 Ca at 2.27–2.35 Å
O ×2 at 0.8381 0.5000 0.3845; neighbours 1 Cu at 1.80 Å, 3 Ca at 2.19–2.34 Å
Volume 146.1 Å³ per formula unit, formation energy -21.51 eV per formula unit

CaCu2O4
Space group Pnma (No. 62), 28 atoms in the conventional cell
Cell: a = 8.955 Å, b = 2.980 Å, c = 10.512 Å
Ca ×4 at 0.2404 0.7500 0.8391; neighbours 8 O at 2.35–2.46 Å
Cu ×4 at 0.4156 0.2500 0.6004; neighbours 6 O at 1.98–2.01 Å
Cu ×4 at 0.5607 0.7500 0.8877; neighbours 6 O at 1.98–2.02 Å
O ×4 at 0.9183 0.2500 0.5747; neighbours 3 Cu at 1.98–2.00 Å, 2 Ca at 2.36 Å
O ×4 at 0.0275 0.2500 0.2142; neighbours 3 Cu at 1.98 Å, 2 Ca at 2.46 Å
O ×4 at 0.6177 0.2500 0.5234; neighbours 3 Cu at 1.98–2.00 Å, 2 Ca at 2.35 Å
O ×4 at 0.7973 0.7500 0.3392; neighbours 3 Cu at 2.01 Å, 2 Ca at 2.42 Å
Volume 70.1 Å³ per formula unit, formation energy -9.06 eV per formula unit

---

# Relaxed crystal structures (±0.03 eV/atom)

Ca4Cu5O10
Space group Cmme (No. 67), 76 atoms in the conventional cell
Cell: a = 10.642 Å, b = 13.728 Å, c = 6.316 Å
Ca ×4 at 0.7500 0.5000 0.0000
Ca ×8 at 0.2500 0.6270 0.5000
Ca ×4 at 0.7500 0.7500 0.0000
Cu ×8 at 0.5000 0.0501 0.2369
Cu ×8 at 0.5000 0.6516 0.2823
Cu ×4 at 0.5000 0.7500 0.7901
O ×16 at 0.3827 0.5438 0.2718
O ×16 at 0.3784 0.3561 0.1957
O ×8 at 0.6302 0.7500 0.3152
Volume 230.7 Å³ per formula unit, formation energy −1.854 eV/atom

CaCu4O6
Space group Ama2 (No. 40), 44 atoms in the conventional cell
Cell: a = 14.016 Å, b = 10.071 Å, c = 3.284 Å
Ca ×4 at 0.7500 0.6855 0.9927
Cu ×8 at 0.0389 0.8587 0.0116
Cu ×8 at 0.6312 0.9247 0.4871
O ×4 at 0.5000 0.0000 0.3490
O ×8 at 0.8493 0.5568 0.4162
O ×8 at 0.9247 0.7752 0.1580
O ×4 at 0.7500 0.8409 0.5098
Volume 115.9 Å³ per formula unit, formation energy −1.166 eV/atom

Ca2Cu9O13
Space group P1 (No. 1), 24 atoms in the conventional cell
Cell: a = 3.317 Å, b = 5.283 Å, c = 15.255 Å, α = 80.53 °, β = 85.40 °, γ = 74.32 °
Ca ×1 at 0.7348 0.2716 0.2317
Ca ×1 at 0.2861 0.7180 0.7649
Cu ×1 at 0.5143 0.4976 0.4999
Cu ×1 at 0.3443 0.2707 0.0358
Cu ×1 at 0.6386 0.7370 0.9642
Cu ×1 at 0.2604 0.0953 0.4249
Cu ×1 at 0.7674 0.9002 0.5750
Cu ×1 at 0.0205 0.7998 0.1213
Cu ×1 at 0.9116 0.2043 0.8794
Cu ×1 at 0.9832 0.6960 0.3418
Cu ×1 at 0.0490 0.2975 0.6584
O ×1 at 0.8154 0.0083 0.0023
O ×1 at 0.1145 0.5812 0.2309
O ×1 at 0.9126 0.4162 0.7687
O ×1 at 0.8648 0.5206 0.0682
O ×1 at 0.4374 0.4792 0.9283
O ×1 at 0.3066 0.0611 0.1407
O ×1 at 0.4573 0.9587 0.8638
O ×1 at 0.2761 0.9756 0.3204
O ×1 at 0.7484 0.0200 0.6799
O ×1 at 0.8008 0.3746 0.3927
O ×1 at 0.2272 0.6210 0.6069
O ×1 at 0.7219 0.8091 0.4620
O ×1 at 0.3069 0.1862 0.5381
Volume 253.7 Å³ per formula unit, formation energy −1.130 eV/atom

Ca5Cu6O12
Space group P2_1/c (No. 14), 46 atoms in the conventional cell
Cell: a = 5.447 Å, b = 6.301 Å, c = 16.773 Å, β = 104.90 °
Ca ×2 at 0.5000 0.5000 0.5000
Ca ×4 at 0.5094 0.5005 0.9040
Ca ×4 at 0.5155 0.5054 0.3036
Cu ×4 at 0.0050 0.2436 0.9614
Cu ×4 at 0.0035 0.2351 0.7934
Cu ×4 at 0.9914 0.2352 0.6254
O ×4 at 0.2450 0.3128 0.5673
O ×4 at 0.7739 0.2812 0.8534
O ×4 at 0.2487 0.1956 0.8908
O ×4 at 0.7470 0.1836 0.5210
O ×4 at 0.2321 0.2354 0.7319
O ×4 at 0.7550 0.2098 0.6968
Volume 278.2 Å³ per formula unit, formation energy −1.891 eV/atom

CaCu3P3O13
Space group P2_1/m (No. 11), 40 atoms in the conventional cell
Cell: a = 7.339 Å, b = 6.200 Å, c = 10.042 Å, β = 100.03 °
Ca ×2 at 0.6697 0.2500 0.2027
Cu ×2 at 0.3647 0.7500 0.2049
Cu ×2 at 0.7785 0.7500 0.4387
Cu ×2 at 0.0000 0.0000 0.0000
P ×2 at 0.2109 0.7500 0.4819
P ×2 at 0.7480 0.7500 0.7633
P ×2 at 0.3148 0.2500 0.8897
O ×2 at 0.3565 0.2500 0.7436
O ×4 at 0.7650 0.0592 0.4185
O ×2 at 0.8173 0.7500 0.6316
O ×4 at 0.2092 0.0435 0.9097
O ×2 at 0.6377 0.2500 0.6043
O ×2 at 0.8825 0.2500 0.8867
O ×2 at 0.0257 0.7500 0.3835
O ×4 at 0.6235 0.5610 0.7886
O ×2 at 0.5136 0.2500 0.9678
O ×2 at 0.0732 0.2500 0.1227
Volume 225.0 Å³ per formula unit, formation energy −1.834 eV/atom

CaCu2P4O14
Space group P-1 (No. 2), 42 atoms in the conventional cell
Cell: a = 5.231 Å, b = 7.831 Å, c = 12.569 Å, α = 88.80 °, β = 87.62 °, γ = 89.66 °
Ca ×2 at 0.2855 0.3238 0.7240
Cu ×2 at 0.7279 0.6450 0.6212
Cu ×2 at 0.7649 0.1395 0.8765
P ×2 at 0.1812 0.6888 0.4861
P ×2 at 0.3117 0.1983 0.0117
P ×2 at 0.7331 0.0322 0.6642
P ×2 at 0.7652 0.5292 0.8333
O ×2 at 0.3029 0.6508 0.5874
O ×2 at 0.1856 0.1973 0.9082
O ×2 at 0.3956 0.8406 0.9939
O ×2 at 0.1147 0.3367 0.5135
O ×2 at 0.0385 0.5269 0.8005
O ×2 at 0.4614 0.0566 0.6980
O ×2 at 0.7127 0.6106 0.9457
O ×2 at 0.7803 0.1169 0.5478
O ×2 at 0.3617 0.6487 0.1572
O ×2 at 0.1564 0.1466 0.3480
O ×2 at 0.2973 0.5922 0.3880
O ×2 at 0.1898 0.0906 0.1035
O ×2 at 0.0863 0.8721 0.2625
O ×2 at 0.4119 0.3740 0.2435
Volume 257.1 Å³ per formula unit, formation energy −2.108 eV/atom

CaCuP2O7
Space group P2_1/c (No. 14), 44 atoms in the conventional cell
Cell: a = 7.285 Å, b = 8.718 Å, c = 8.981 Å, β = 118.40 °
Ca ×4 at 0.2345 0.9616 0.3941
Cu ×4 at 0.7180 0.0767 0.1066
P ×4 at 0.5559 0.7197 0.7406
P ×4 at 0.0029 0.2486 0.4560
O ×4 at 0.2248 0.1834 0.5978
O ×4 at 0.5623 0.6305 0.1598
O ×4 at 0.0352 0.3892 0.3765
O ×4 at 0.4712 0.0821 0.8768
O ×4 at 0.9353 0.1034 0.3458
O ×4 at 0.8729 0.2299 0.0456
O ×4 at 0.4041 0.7866 0.3087
Volume 125.4 Å³ per formula unit, formation energy −2.512 eV/atom

CaCuP2O7
Space group P-1 (No. 2), 22 atoms in the conventional cell
Cell: a = 6.201 Å, b = 6.369 Å, c = 6.975 Å, α = 68.02 °, β = 86.05 °, γ = 82.43 °
Ca ×2 at 0.8491 0.2729 0.1463
Cu ×2 at 0.6589 0.1034 0.7549
P ×2 at 0.1564 0.2357 0.7371
P ×2 at 0.6317 0.6356 0.6734
O ×2 at 0.7851 0.6037 0.4890
O ×2 at 0.9750 0.0987 0.7293
O ×2 at 0.5914 0.2620 0.4112
O ×2 at 0.3662 0.6097 0.1707
O ×2 at 0.9116 0.6134 0.1443
O ×2 at 0.6475 0.9410 0.1774
O ×2 at 0.2604 0.2143 0.2465
Volume 126.6 Å³ per formula unit, formation energy −2.537 eV/atom